# Crystal structures of Mg8W9SiO49 (calculated, ±7 meV/atom)

1) P1, 1078.8 Å³ per formula unit, relative energy 0 meV/atom; a = 12.993 Å, b = 13.336 Å, c = 14.247 Å, α = 90.0 °, β = 89.9 °, γ = 60.9 °
   Mg: 5 to 7 O at 1.94–2.39 Å
   Si: 4 O at 1.62–1.65 Å
   W: 6 O at 1.74–2.42 Å
   O: 0 to 3 W at 1.74–2.42 Å, 0 to 3 Mg at 1.94–2.39 Å, 0 to 1 O at 1.20–1.58 Å, 0 to 1 Si at 1.62–1.65 Å
2) P1, 1074.2 Å³ per formula unit, relative energy 52 meV/atom; a = 13.151 Å, b = 13.230 Å, c = 14.169 Å, α = 89.2 °, β = 88.5 °, γ = 60.7 °
   Mg: 5 to 6 O at 1.94–2.51 Å
   Si: 4 O at 1.61–1.66 Å
   W: 6 O at 1.73–2.43 Å
   O: 0 to 3 W at 1.73–2.43 Å, 0 to 3 Mg at 1.94–2.51 Å, 0 to 1 O at 1.20–1.57 Å, 0 to 1 Si at 1.61–1.66 Å